# Relaxed crystal structures (computed, from a machine-learned potential, ±6 kJ/mol per atom)

GaSb2Te2Cl4
Space group P-1 (No. 2), 72 atoms in the conventional cell
Cell: a = 9.594 Å, b = 13.337 Å, c = 17.824 Å, α = 70.59 °, β = 86.39 °, γ = 86.44 °
Ga ×2; neighbours 4 Cl at 2.16–2.19 Å
Ga ×2; neighbours 4 Cl at 2.17–2.19 Å
Ga ×2; neighbours 4 Cl at 2.16–2.19 Å
Ga ×2; neighbours 4 Cl at 2.17–2.19 Å
Sb ×2; neighbours 2 Te at 2.83–2.86 Å, 1 Sb at 2.94 Å
Sb ×2; neighbours 4 Te at 2.81–3.28 Å
Sb ×2; neighbours 2 Te at 2.82–2.84 Å, 1 Sb at 2.94 Å
Sb ×2; neighbours 4 Te at 2.80–3.22 Å
Sb ×2; neighbours 2 Te at 2.83 Å, 1 Sb at 2.93 Å
Sb ×2; neighbours 4 Te at 2.81–3.29 Å
Sb ×2; neighbours 2 Te at 2.83–2.84 Å, 1 Sb at 2.93 Å
Sb ×2; neighbours 4 Te at 2.81–3.25 Å
Te ×2; neighbours 3 Sb at 2.83–2.97 Å
Te ×2; neighbours 3 Sb at 2.81–3.22 Å
Te ×2; neighbours 3 Sb at 2.82–3.05 Å
Te ×2; neighbours 3 Sb at 2.80–3.28 Å
Te ×2; neighbours 3 Sb at 2.83–3.03 Å
Te ×2; neighbours 3 Sb at 2.82–3.25 Å
Te ×2; neighbours 3 Sb at 2.81–3.03 Å
Te ×2; neighbours 3 Sb at 2.81–3.29 Å
Cl ×2; neighbours 1 Ga at 2.19 Å
Cl ×2; neighbours 1 Ga at 2.17 Å
Cl ×2; neighbours 1 Ga at 2.16 Å
Cl ×2; neighbours 1 Ga at 2.19 Å
Cl ×2; neighbours 1 Ga at 2.19 Å
Cl ×2; neighbours 1 Ga at 2.18 Å
Cl ×2; neighbours 1 Ga at 2.17 Å
Cl ×2; neighbours 1 Ga at 2.17 Å
Cl ×2; neighbours 1 Ga at 2.18 Å
Cl ×2; neighbours 1 Ga at 2.19 Å
Cl ×2; neighbours 1 Ga at 2.19 Å
Cl ×2; neighbours 1 Ga at 2.16 Å
Cl ×2; neighbours 1 Ga at 2.17 Å
Cl ×2; neighbours 1 Ga at 2.18 Å
Cl ×2; neighbours 1 Ga at 2.18 Å
Cl ×2; neighbours 1 Ga at 2.19 Å
Volume 268.1 Å³ per formula unit, formation energy -707 kJ/mol

---

Ac3Nd
Space group P6_3/mmc (No. 194), 8 atoms in the conventional cell
Cell: a = 7.816 Å, c = 6.250 Å
Ac ×6; neighbours 4 Nd at 3.83–3.91 Å, 8 Ac at 3.85–3.97 Å
Nd ×2; neighbours 12 Ac at 3.83–3.91 Å
Volume 165.3 Å³ per formula unit, formation energy 15 kJ/mol

---

RbHO
Space group P2_1/m (No. 11), 6 atoms in the conventional cell
Cell: a = 4.117 Å, b = 4.144 Å, c = 5.943 Å, β = 103.47 °
Rb ×2; neighbours 6 O at 2.76–3.29 Å
H ×2; neighbours 1 O at 0.96 Å
O ×2; neighbours 1 H at 0.96 Å, 6 Rb at 2.76–3.29 Å
Volume 49.3 Å³ per formula unit, formation energy -424 kJ/mol

---

Cd3CrN3
Space group P3m1 (No. 156), 14 atoms in the conventional cell
Cell: a = 6.938 Å, c = 4.970 Å
Cr ×1; neighbours 3 N at 1.73 Å
Cr ×1; neighbours 3 N at 1.81 Å
Cd ×3; neighbours 4 N at 2.23–2.55 Å
Cd ×3; neighbours 4 N at 2.28–2.61 Å
N ×3; neighbours 1 Cr at 1.73 Å, 4 Cd at 2.28–2.55 Å
N ×3; neighbours 1 Cr at 1.81 Å, 4 Cd at 2.23–2.61 Å
Volume 103.6 Å³ per formula unit, formation energy 173 kJ/mol

---

Li5V6O5F19
Space group P1 (No. 1), 35 atoms in the conventional cell
Cell: a = 4.661 Å, b = 5.496 Å, c = 15.301 Å, α = 93.89 °, β = 90.43 °, γ = 90.88 °
Li ×1; neighbours 4 F at 1.95–2.08 Å, 2 O at 2.11–2.25 Å
Li ×1; neighbours 5 F at 1.97–2.10 Å, 1 O at 2.14 Å
Li ×1; neighbours 4 F at 1.81–1.93 Å
Li ×1; neighbours 5 F at 1.96–2.13 Å, 1 O at 2.15 Å
Li ×1; neighbours 6 F at 1.97–2.18 Å
V ×1; neighbours 2 O at 1.65–2.03 Å, 4 F at 1.83–2.16 Å
V ×1; neighbours 5 F at 1.85–1.99 Å, 1 O at 2.03 Å
V ×1; neighbours 2 O at 1.61–2.40 Å, 4 F at 1.82–1.99 Å
V ×1; neighbours 2 O at 1.57–2.24 Å, 4 F at 1.72–1.94 Å
V ×1; neighbours 2 O at 1.65–2.02 Å, 4 F at 1.85–2.04 Å
V ×1; neighbours 1 O at 1.63 Å, 5 F at 1.87–2.10 Å
O ×1; neighbours 2 V at 1.65–2.02 Å, 1 Li at 2.11 Å
O ×1; neighbours 2 V at 1.65–2.03 Å, 1 Li at 2.15 Å
O ×1; neighbours 2 V at 1.57–2.40 Å
O ×1; neighbours 2 V at 1.61–2.24 Å, 1 Li at 2.14 Å
O ×1; neighbours 2 V at 1.63–2.03 Å, 1 Li at 2.25 Å
F ×1; neighbours 2 V at 1.87–1.95 Å
F ×1; neighbours 2 V at 1.89–2.04 Å
F ×1; neighbours 1 V at 1.85 Å, 2 Li at 2.06–2.13 Å
F ×1; neighbours 1 V at 1.88 Å, 2 Li at 1.99–2.10 Å
F ×1; neighbours 1 V at 1.88 Å, 2 Li at 1.99–2.03 Å
F ×1; neighbours 1 V at 1.72 Å
F ×1; neighbours 1 V at 1.91 Å, 2 Li at 1.95 Å
F ×1; neighbours 1 V at 1.83 Å, 1 Li at 1.87 Å
F ×1; neighbours 1 Li at 1.97 Å, 2 V at 1.99–2.10 Å
F ×1; neighbours 2 V at 1.93–1.95 Å, 1 Li at 2.10 Å
F ×1; neighbours 2 V at 1.92–2.16 Å, 1 Li at 1.93 Å
F ×1; neighbours 1 V at 1.84 Å, 2 Li at 2.05–2.18 Å
F ×1; neighbours 1 Li at 1.81 Å, 1 V at 1.82 Å
F ×1; neighbours 1 V at 1.87 Å, 2 Li at 2.06–2.08 Å
F ×1; neighbours 1 V at 1.90 Å, 2 Li at 1.97–2.01 Å
F ×1; neighbours 1 Li at 1.82 Å, 1 V at 1.85 Å
F ×1; neighbours 1 V at 1.92 Å, 2 Li at 1.96 Å
F ×1; neighbours 2 V at 1.95–1.97 Å, 1 Li at 2.04 Å
F ×1; neighbours 2 V at 1.94–1.99 Å, 1 Li at 2.11 Å
Volume 391.0 Å³ per formula unit, formation energy -9940 kJ/mol

---

CsNaSe
Space group P4/nmm (No. 129), 6 atoms in the conventional cell
Cell: a = 4.932 Å, c = 8.016 Å
Cs ×2; neighbours 6 Se at 3.63–4.38 Å
Na ×2; neighbours 4 Se at 2.93 Å
Se ×2; neighbours 4 Na at 2.93 Å, 6 Cs at 3.63–4.38 Å
Volume 97.5 Å³ per formula unit, formation energy -386 kJ/mol